CoA3 in Im-3 (No. 204): A = P, As and Sb (computed, machine-learned potential, ±0.05 eV per atom)

compound,a (Å),A–Co distance (Å),formation energy (eV per formula unit)
CoP3,7.681,2.22,-2.10
CoAs3,8.178,2.33,-1.38
CoSb3,9.005,2.52,-0.91


AAsS in P2_13 (No. 198): A = Ni, Pd and Pt (±0.03 eV per atom)

NiAsS: a 5.666 Å; shortest distance from A 2.34 Å; energy of formation -1.31 eV per formula unit. PdAsS: a 5.930 Å; shortest distance from A 2.49 Å; energy of formation -1.22 eV per formula unit. PtAsS: a 5.933 Å; shortest distance from A 2.48 Å; energy of formation -1.20 eV per formula unit.


RAsS in P2_1/c (No. 14): R = Fe, Ru and Os (±3 kJ/mol per atom)

| compound | a (Å) | b (Å) | c (Å) | β (°) | volume per formula unit (Å³) | R–S distance (Å) | formation energy from the elements (kJ/mol) |
| --- | --- | --- | --- | --- | --- | --- | --- |
| FeAsS | 5.699 | 5.646 | 5.724 | 111.7 | 42.8 | 2.19 | -142 |
| RuAsS | 5.878 | 5.877 | 5.926 | 111.2 | 47.7 | 2.30 | -170 |
| OsAsS | 5.909 | 5.890 | 5.956 | 111.1 | 48.3 | 2.31 | -120 |


Cr2ZO4 in Fd-3m (No. 227): Z = V, Mn, Co and Cu (±0.03 eV/atom)

| compound | a (Å) | energy of formation (eV/atom) |
| --- | --- | --- |
| Cr2VO4 | 8.388 | -2.214 |
| Cr2MnO4 | 8.418 | -2.341 |
| Cr2CoO4 | 8.312 | -2.108 |
| Cr2CuO4 | 8.288 | -1.904 |